# Isostructural Q2TcOs, Q = Ti, Zr and Hf, Fm-3m (No. 225) (computed, machine-learned potential, ±0.05 eV per atom)

compound,a (Å),volume per formula unit (Å³),energy of formation (eV per formula unit)
Ti2TcOs,6.161,58.5,-2.37
Zr2TcOs,6.516,69.2,-2.06
Hf2TcOs,6.466,67.6,-2.55


# Isostructural G2TcRh, G = Ti, Zr and Hf, Fm-3m (No. 225) (±1.2 kcal/mol per atom)

compound: Ti2TcRh, Zr2TcRh, Hf2TcRh
a (Å): 6.155, 6.517, 6.467
volume per formula unit (Å³): 58.3, 69.2, 67.6
G–Rh distance (Å): 2.67, 2.82, 2.80
formation energy (kcal/mol): -68, -63, -75